## Crystal structures (calculated, ±3 kJ/mol per atom)

### Li5Fe8B8O24
Space group P1 (No. 1), 45 atoms in the conventional cell
Cell: a = 5.108 Å, b = 8.974 Å, c = 11.146 Å, α = 66.94 °, β = 77.49 °, γ = 89.83 °
Li ×1; neighbours 4 O at 1.90–2.09 Å
Li ×1; neighbours 4 O at 1.89–2.00 Å
Li ×1; neighbours 4 O at 1.88–2.00 Å
Li ×1; neighbours 5 O at 1.90–2.48 Å
Li ×1; neighbours 4 O at 1.91–2.01 Å
Fe ×1; neighbours 5 O at 1.88–2.06 Å
Fe ×1; neighbours 5 O at 1.98–2.18 Å
Fe ×1; neighbours 5 O at 1.93–2.19 Å
Fe ×1; neighbours 5 O at 1.98–2.30 Å
Fe ×1; neighbours 5 O at 1.86–2.18 Å
Fe ×1; neighbours 5 O at 1.94–2.29 Å
Fe ×1; neighbours 5 O at 1.84–2.10 Å
Fe ×1; neighbours 5 O at 1.96–2.25 Å
B ×1; neighbours 3 O at 1.36–1.39 Å
B ×1; neighbours 3 O at 1.36–1.39 Å
B ×1; neighbours 3 O at 1.35–1.41 Å
B ×1; neighbours 3 O at 1.37 Å
B ×1; neighbours 3 O at 1.36–1.40 Å
B ×1; neighbours 3 O at 1.36–1.41 Å
B ×1; neighbours 3 O at 1.35–1.39 Å
B ×1; neighbours 3 O at 1.37–1.39 Å
O ×1; neighbours 1 B at 1.36 Å, 2 Li at 1.89–2.48 Å, 1 Fe at 1.98 Å
O ×1; neighbours 1 B at 1.37 Å, 2 Fe at 2.00–2.02 Å
O ×1; neighbours 1 B at 1.39 Å, 2 Fe at 1.93–2.30 Å, 1 Li at 1.98 Å
O ×1; neighbours 1 B at 1.35 Å, 1 Li at 1.90 Å, 1 Fe at 1.93 Å
O ×1; neighbours 1 B at 1.39 Å, 2 Fe at 1.96–2.02 Å
O ×1; neighbours 1 B at 1.41 Å, 1 Li at 1.96 Å, 2 Fe at 1.97–2.18 Å
O ×1; neighbours 1 B at 1.36 Å, 2 Fe at 1.96–2.05 Å
O ×1; neighbours 1 B at 1.36 Å, 1 Fe at 1.86 Å, 1 Li at 1.97 Å
O ×1; neighbours 1 B at 1.41 Å, 1 Li at 1.91 Å, 2 Fe at 1.94–2.19 Å
O ×1; neighbours 1 B at 1.37 Å, 1 Li at 2.00 Å, 2 Fe at 2.05–2.13 Å
O ×1; neighbours 1 B at 1.36 Å, 1 Fe at 1.88 Å, 1 Li at 1.94 Å
O ×1; neighbours 1 B at 1.36 Å, 2 Fe at 2.03–2.05 Å
O ×1; neighbours 1 B at 1.38 Å, 1 Li at 2.00 Å, 2 Fe at 2.07–2.15 Å
O ×1; neighbours 1 B at 1.35 Å, 1 Fe at 1.84 Å
O ×1; neighbours 1 B at 1.38 Å, 1 Li at 1.98 Å, 2 Fe at 2.03–2.16 Å
O ×1; neighbours 1 B at 1.38 Å, 1 Li at 1.91 Å, 2 Fe at 2.01–2.29 Å
O ×1; neighbours 1 B at 1.37 Å, 2 Li at 1.88–2.00 Å, 1 Fe at 1.98 Å
O ×1; neighbours 1 B at 1.38 Å, 2 Fe at 1.96–2.02 Å
O ×1; neighbours 1 B at 1.40 Å, 2 Fe at 1.97–2.25 Å, 1 Li at 2.00 Å
O ×1; neighbours 1 B at 1.39 Å, 2 Fe at 1.92–2.10 Å
O ×1; neighbours 1 B at 1.37 Å, 2 Li at 1.90–2.18 Å, 1 Fe at 1.94 Å
O ×1; neighbours 1 B at 1.38 Å, 1 Li at 2.01 Å, 2 Fe at 2.05–2.18 Å
O ×1; neighbours 1 B at 1.39 Å, 1 Li at 1.97 Å, 2 Fe at 2.06–2.10 Å
O ×1; neighbours 1 B at 1.37 Å, 2 Li at 1.92–2.09 Å, 1 Fe at 1.96 Å
Volume 457.1 Å³ per formula unit, formation energy −9557 kJ/mol

---

### Zr2N2O
Space group P1 (No. 1), 40 atoms in the conventional cell
Cell: a = 8.740 Å, b = 8.747 Å, c = 8.755 Å, α = 109.50 °, β = 109.44 °, γ = 109.39 °
Zr ×1; neighbours 3 N at 2.09–2.18 Å, 3 O at 2.13–2.21 Å
Zr ×1; neighbours 4 N at 2.09–2.21 Å, 2 O at 2.25–2.28 Å
Zr ×1; neighbours 4 N at 2.11–2.16 Å, 2 O at 2.27 Å
Zr ×1; neighbours 3 N at 2.08–2.19 Å, 3 O at 2.15–2.22 Å
Zr ×1; neighbours 4 N at 2.11–2.22 Å, 2 O at 2.21–2.28 Å
Zr ×1; neighbours 3 N at 2.10–2.22 Å, 3 O at 2.15–2.20 Å
Zr ×1; neighbours 4 N at 2.12–2.18 Å, 2 O at 2.24 Å
Zr ×1; neighbours 4 N at 2.10–2.25 Å, 2 O at 2.19–2.22 Å
Zr ×1; neighbours 5 N at 2.14–2.23 Å, 1 O at 2.23 Å
Zr ×1; neighbours 4 N at 2.10–2.19 Å, 2 O at 2.25 Å
Zr ×1; neighbours 4 N at 2.10–2.20 Å, 2 O at 2.22–2.26 Å
Zr ×1; neighbours 4 N at 2.10–2.22 Å, 2 O at 2.19–2.29 Å
Zr ×1; neighbours 5 N at 2.13–2.28 Å, 1 O at 2.32 Å
Zr ×1; neighbours 5 N at 2.11–2.23 Å, 1 O at 2.29 Å
Zr ×1; neighbours 4 N at 2.15–2.20 Å, 2 O at 2.16–2.18 Å
Zr ×1; neighbours 4 N at 2.13–2.21 Å, 2 O at 2.22 Å
N ×1; neighbours 4 Zr at 2.11–2.25 Å
N ×1; neighbours 4 Zr at 2.12–2.21 Å
N ×1; neighbours 4 Zr at 2.11–2.18 Å
N ×1; neighbours 4 Zr at 2.08–2.20 Å
N ×1; neighbours 4 Zr at 2.14–2.20 Å
N ×1; neighbours 4 Zr at 2.13–2.19 Å
N ×1; neighbours 4 Zr at 2.09–2.22 Å
N ×1; neighbours 4 Zr at 2.10–2.28 Å
N ×1; neighbours 4 Zr at 2.10–2.20 Å
N ×1; neighbours 4 Zr at 2.15–2.18 Å
N ×1; neighbours 4 Zr at 2.10–2.19 Å
N ×1; neighbours 4 Zr at 2.14–2.23 Å
N ×1; neighbours 4 Zr at 2.10–2.22 Å
N ×1; neighbours 4 Zr at 2.10–2.23 Å
N ×1; neighbours 4 Zr at 2.09–2.21 Å
N ×1; neighbours 4 Zr at 2.11–2.22 Å
O ×1; neighbours 4 Zr at 2.16–2.32 Å
O ×1; neighbours 4 Zr at 2.15–2.28 Å
O ×1; neighbours 4 Zr at 2.18–2.26 Å
O ×1; neighbours 4 Zr at 2.19–2.27 Å
O ×1; neighbours 4 Zr at 2.13–2.28 Å
O ×1; neighbours 4 Zr at 2.15–2.28 Å
O ×1; neighbours 4 Zr at 2.16–2.29 Å
O ×1; neighbours 4 Zr at 2.18–2.29 Å
Volume 64.5 Å³ per formula unit, formation energy −1116 kJ/mol


## Crystal structures (±0.05 eV per atom)

Li2CoHgF6
Space group Fm-3m (No. 225), 40 atoms in the conventional cell
Cell: a = 8.430 Å
Li ×8 at 0.7500 0.7500 0.7500
Co ×4 at 0.0000 0.5000 0.0000
Hg ×4 at 0.0000 0.0000 0.0000
F ×24 at 0.0000 0.0000 0.7365
Volume 149.8 Å³ per formula unit, formation energy -20.44 eV per formula unit

Sr2InOsO6
Space group Fm-3m (No. 225), 40 atoms in the conventional cell
Cell: a = 8.055 Å
Sr ×8 at 0.2500 0.7500 0.2500
In ×4 at 0.0000 0.0000 0.0000
Os ×4 at 0.0000 0.5000 0.0000
O ×24 at 0.2408 0.5000 0.0000
Volume 130.7 Å³ per formula unit, formation energy -22.08 eV per formula unit

ReOs3
Space group P6_3/mmc (No. 194), 8 atoms in the conventional cell
Cell: a = 5.477 Å, c = 4.327 Å
Re ×2 at 0.3333 0.6667 0.7500
Os ×6 at 0.1671 0.3343 0.2500
Volume 56.2 Å³ per formula unit, formation energy -0.34 eV per formula unit

WPO4F
Space group P-1 (No. 2), 14 atoms in the conventional cell
Cell: a = 5.247 Å, b = 5.249 Å, c = 7.482 Å, α = 109.69 °, β = 106.89 °, γ = 93.82 °
P ×2 at 0.4216 0.1237 0.7622
W ×1 at 0.0000 0.0000 0.0000
W ×1 at 0.5000 0.5000 0.5000
O ×2 at 0.2756 0.8067 0.1163
O ×2 at 0.7375 0.8379 0.0924
O ×2 at 0.6568 0.1734 0.3913
O ×2 at 0.6489 0.6826 0.3495
F ×2 at 0.1441 0.3328 0.2651
Volume 91.3 Å³ per formula unit, formation energy -15.67 eV per formula unit

Ti2N2O
Space group P1 (No. 1), 40 atoms in the conventional cell
Cell: a = 8.121 Å, b = 8.142 Å, c = 8.146 Å, α = 109.45 °, β = 109.37 °, γ = 109.45 °
Ti ×1 at 0.9881 0.0025 0.4999
Ti ×1 at 0.2526 0.6994 0.4626
Ti ×1 at 0.7871 0.5360 0.2495
Ti ×1 at 0.2881 0.0449 0.2497
Ti ×1 at 0.7350 0.7903 0.0359
Ti ×1 at 0.0392 0.2576 0.2924
Ti ×1 at 0.5498 0.2541 0.7888
Ti ×1 at 0.9591 0.7502 0.7063
Ti ×1 at 0.0061 0.4927 0.9955
Ti ×1 at 0.5043 0.0072 0.0043
Ti ×1 at 0.4589 0.7414 0.2054
Ti ×1 at 0.4916 0.4904 0.4888
Ti ×1 at 0.2519 0.2021 0.9618
Ti ×1 at 0.2043 0.4596 0.7510
Ti ×1 at 0.7137 0.9606 0.7493
Ti ×1 at 0.7568 0.3003 0.5466
N ×1 at 0.9572 0.0050 0.7298
N ×1 at 0.7285 0.7663 0.2742
N ×1 at 0.2262 0.9486 0.9617
N ×1 at 0.5416 0.2749 0.0465
N ×1 at 0.5088 0.7392 0.4632
N ×1 at 0.9916 0.4559 0.2292
N ×1 at 0.4877 0.2629 0.5394
N ×1 at 0.2655 0.2745 0.2252
N ×1 at 0.7744 0.2270 0.7714
N ×1 at 0.7748 0.0457 0.0378
N ×1 at 0.4623 0.7257 0.9495
N ×1 at 0.2364 0.4614 0.0123
N ×1 at 0.0110 0.5499 0.7767
N ×1 at 0.7296 0.4940 0.4525
N ×1 at 0.2770 0.5144 0.5534
N ×1 at 0.9475 0.2208 0.4888
O ×1 at 0.0466 0.9916 0.2704
O ×1 at 0.4467 0.9613 0.7259
O ×1 at 0.0559 0.7800 0.5139
O ×1 at 0.7387 0.7240 0.7769
O ×1 at 0.7624 0.5404 0.9850
O ×1 at 0.5463 0.0403 0.2730
O ×1 at 0.2250 0.7760 0.2311
O ×1 at 0.2722 0.2309 0.7244
Volume 51.9 Å³ per formula unit, formation energy -9.75 eV per formula unit

Mo2As3
Space group C2/m (No. 12), 20 atoms in the conventional cell
Cell: a = 13.344 Å, b = 3.222 Å, c = 9.627 Å, β = 124.73 °
Mo ×4 at 0.2478 0.0000 0.3715
Mo ×4 at 0.3504 0.0000 0.1342
As ×4 at 0.1258 0.0000 0.0471
As ×4 at 0.4157 0.0000 0.6851
As ×4 at 0.6042 0.5000 0.6281
Volume 85.0 Å³ per formula unit, formation energy -1.70 eV per formula unit

Ce2Mo3O12
Space group C2/c (No. 15), 68 atoms in the conventional cell
Cell: a = 7.511 Å, b = 11.705 Å, c = 11.857 Å, β = 108.40 °
Ce ×8 at 0.8304 0.3762 0.4105
Mo ×8 at 0.3363 0.3739 0.4256
Mo ×4 at 0.0000 0.3739 0.7500
O ×8 at 0.7658 0.3010 0.2090
O ×8 at 0.1215 0.2947 0.8828
O ×8 at 0.9406 0.7779 0.5411
O ×8 at 0.1654 0.5388 0.2183
O ×8 at 0.0194 0.0483 0.8990
O ×8 at 0.8482 0.5427 0.5433
Volume 247.3 Å³ per formula unit, formation energy -44.94 eV per formula unit

Cr2GaV2Se8
Space group Imm2 (No. 44), 26 atoms in the conventional cell
Cell: a = 7.084 Å, b = 7.320 Å, c = 10.055 Å
V ×4 at 0.3010 0.0000 0.1032
Cr ×4 at 0.5000 0.2372 0.8873
Ga ×2 at 0.5000 0.0000 0.5132
Se ×4 at 0.7500 0.0000 0.8697
Se ×4 at 0.5000 0.7379 0.1329
Se ×4 at 0.7666 0.0000 0.3651
Se ×4 at 0.0000 0.2192 0.1353
Volume 260.7 Å³ per formula unit, formation energy -10.20 eV per formula unit